## Crystal structures (computed, ±0.03 eV/atom)

### Ba3Fe2WO9
Space group P6_3mc (No. 186), 30 atoms in the conventional cell
Cell: a = 5.735 Å, c = 14.064 Å
Ba ×2 at 0.0000 0.0000 0.2468; neighbours 12 O at 2.87–2.91 Å
Ba ×2 at 0.6667 0.3333 0.4115; neighbours 12 O at 2.85–2.90 Å
Ba ×2 at 0.3333 0.6667 0.5999; neighbours 12 O at 2.83–3.06 Å
Fe ×2 at 0.0000 0.0000 0.5083; neighbours 6 O at 1.92–2.16 Å
Fe ×2 at 0.6667 0.3333 0.6444; neighbours 6 O at 1.90–2.16 Å, 1 W at 2.79 Å
W ×2 at 0.3333 0.6667 0.3426; neighbours 6 O at 1.90–1.95 Å, 1 Fe at 2.79 Å
O ×6 at 0.4851 0.9701 0.2548; neighbours 1 W at 1.95 Å, 1 Fe at 2.16 Å, 4 Ba at 2.83–2.87 Å
O ×6 at 0.1716 0.3433 0.4143; neighbours 1 W at 1.90 Å, 1 Fe at 2.16 Å, 4 Ba at 2.87–3.06 Å
O ×6 at 0.8349 0.6698 0.5796; neighbours 2 Fe at 1.90–1.92 Å, 4 Ba at 2.87–2.90 Å
Volume 200.3 Å³ per formula unit, formation energy -2.628 eV/atom

### Ba2FeWO6
Space group Fm-3m (No. 225), 40 atoms in the conventional cell
Cell: a = 8.095 Å
Ba ×8 at 0.7500 0.7500 0.7500; neighbours 12 O at 2.86 Å
Fe ×4 at 0.0000 0.5000 0.0000; neighbours 6 O at 2.12 Å
W ×4 at 0.5000 0.0000 0.5000; neighbours 6 O at 1.93 Å
O ×24 at 0.7622 0.5000 0.5000; neighbours 1 W at 1.93 Å, 1 Fe at 2.12 Å, 4 Ba at 2.86 Å
Volume 132.6 Å³ per formula unit, formation energy -2.706 eV/atom

### Ba2YFe3O8
Space group P4/mmm (No. 123), 14 atoms in the conventional cell
Cell: a = 3.902 Å, c = 11.748 Å
Ba ×2 at 0.5000 0.5000 0.1634; neighbours 12 O at 2.74–3.23 Å
Y ×1 at 0.5000 0.5000 0.5000; neighbours 8 O at 2.39 Å
Fe ×2 at 0.0000 0.0000 0.3394; neighbours 5 O at 1.83–2.01 Å
Fe ×1 at 0.0000 0.0000 0.0000; neighbours 6 O at 1.95–2.16 Å
O ×4 at 0.0000 0.5000 0.3822; neighbours 2 Fe at 2.01 Å, 2 Y at 2.39 Å, 2 Ba at 3.23 Å
O ×2 at 0.5000 0.0000 0.0000; neighbours 2 Fe at 1.95 Å, 4 Ba at 2.74 Å
O ×2 at 0.0000 0.0000 0.1836; neighbours 2 Fe at 1.83–2.16 Å, 4 Ba at 2.77 Å
Volume 178.9 Å³ per formula unit, formation energy -2.596 eV/atom

### BaYFe4O7
Space group C2 (No. 5), 26 atoms in the conventional cell
Cell: a = 8.634 Å, b = 9.196 Å, c = 6.121 Å, β = 133.43 °
Ba ×2 at 0.0000 0.2546 0.5000; neighbours 10 O at 2.69–3.63 Å
Y ×2 at 0.0000 0.0029 0.0000; neighbours 6 O at 2.23–2.29 Å
Fe ×4 at 0.5253 0.1144 0.2580; neighbours 4 O at 1.90–2.03 Å
Fe ×4 at 0.2426 0.3784 0.2218; neighbours 4 O at 1.96–2.04 Å
O ×4 at 0.1967 0.4791 0.8969; neighbours 2 Fe at 1.90–1.97 Å, 1 Y at 2.24 Å, 1 Ba at 2.72 Å
O ×4 at 0.1968 0.0291 0.4961; neighbours 2 Fe at 1.92–1.98 Å, 1 Y at 2.25 Å, 2 Ba at 2.69–3.63 Å
O ×2 at 0.0000 0.2452 0.0000; neighbours 2 Fe at 1.96 Å, 1 Y at 2.23 Å, 2 Ba at 3.06 Å
O ×2 at 0.5000 0.2544 0.0000; neighbours 2 Fe at 1.93 Å, 1 Y at 2.29 Å, 2 Ba at 3.14 Å
O ×2 at 0.5000 0.2438 0.5000; neighbours 4 Fe at 2.03–2.04 Å
Volume 176.5 Å³ per formula unit, formation energy -2.220 eV/atom

### Ba6Y2Fe4O15
Space group P2/c (No. 13), 54 atoms in the conventional cell
Cell: a = 8.009 Å, b = 5.953 Å, c = 18.354 Å, β = 91.15 °
Ba ×2 at 0.5000 0.2875 0.2500; neighbours 10 O at 2.63–3.56 Å
Ba ×2 at 0.0000 0.3355 0.2500; neighbours 8 O at 2.64–3.00 Å
Ba ×4 at 0.5247 0.7510 0.0891; neighbours 10 O at 2.71–3.63 Å
Ba ×4 at 0.9987 0.2458 0.5768; neighbours 10 O at 2.53–3.34 Å
Y ×4 at 0.7459 0.2527 0.4088; neighbours 6 O at 2.22–2.32 Å
Fe ×4 at 0.7452 0.2547 0.0604; neighbours 4 O at 1.88–1.90 Å
Fe ×4 at 0.7302 0.7797 0.2648; neighbours 4 O at 1.83–1.89 Å
O ×2 at 0.5000 0.7970 0.2500; neighbours 2 Fe at 1.86 Å, 4 Ba at 2.92–3.03 Å
O ×4 at 0.5413 0.7676 0.6095; neighbours 1 Fe at 1.88 Å, 1 Y at 2.32 Å, 3 Ba at 2.63–3.11 Å
O ×4 at 0.9712 0.2406 0.0895; neighbours 1 Fe at 1.88 Å, 1 Y at 2.27 Å, 4 Ba at 2.91–3.07 Å
O ×4 at 0.7753 0.0606 0.3045; neighbours 1 Fe at 1.86 Å, 1 Y at 2.25 Å, 4 Ba at 2.64–3.63 Å
O ×4 at 0.7521 0.5607 0.3388; neighbours 1 Fe at 1.89 Å, 1 Y at 2.24 Å, 4 Ba at 2.75–3.04 Å
O ×4 at 0.7332 0.4847 0.5032; neighbours 1 Fe at 1.88 Å, 1 Y at 2.22 Å, 4 Ba at 2.71–3.08 Å
O ×4 at 0.7314 0.0185 0.9912; neighbours 1 Fe at 1.90 Å, 1 Y at 2.22 Å, 4 Ba at 2.85–3.06 Å
O ×4 at 0.8050 0.3400 0.6797; neighbours 1 Fe at 1.83 Å, 4 Ba at 2.53–3.56 Å
Volume 437.4 Å³ per formula unit, formation energy -2.793 eV/atom

### BaYFe2O5
Space group P4/mmm (No. 123), 9 atoms in the conventional cell
Cell: a = 3.913 Å, c = 7.430 Å
Ba ×1 at 0.0000 0.0000 0.0000; neighbours 12 O at 2.77–3.03 Å
Y ×1 at 0.0000 0.0000 0.5000; neighbours 8 O at 2.41 Å
Fe ×2 at 0.5000 0.5000 0.2647; neighbours 5 O at 1.97–1.99 Å
O ×4 at 0.5000 0.0000 0.3113; neighbours 2 Fe at 1.99 Å, 2 Y at 2.41 Å, 2 Ba at 3.03 Å
O ×1 at 0.5000 0.5000 0.0000; neighbours 2 Fe at 1.97 Å, 4 Ba at 2.77 Å
Volume 113.7 Å³ per formula unit, formation energy -2.625 eV/atom

### BaYFe4O7
Space group F-43m (No. 216), 52 atoms in the conventional cell
Cell: a = 8.973 Å
Ba ×4 at 0.7500 0.2500 0.2500; neighbours 12 O at 3.17 Å
Y ×4 at 0.0000 0.5000 0.5000; neighbours 6 O at 2.23 Å
Fe ×16 at 0.1201 0.1201 0.3799; neighbours 4 O at 1.93–2.02 Å
O ×24 at 0.0000 0.0000 0.7516; neighbours 2 Fe at 1.93 Å, 1 Y at 2.23 Å, 2 Ba at 3.17 Å
O ×4 at 0.2500 0.7500 0.7500; neighbours 4 Fe at 2.02 Å
Volume 180.6 Å³ per formula unit, formation energy -2.192 eV/atom

### Ba4Y2Fe2O11
Space group Pmc2_1 (No. 26), 38 atoms in the conventional cell
Cell: a = 8.076 Å, b = 12.062 Å, c = 6.032 Å
Ba ×4 at 0.7373 0.3692 0.7186; neighbours 10 O at 2.68–3.17 Å
Ba ×4 at 0.7285 0.1075 0.2463; neighbours 12 O at 2.70–3.62 Å
Y ×2 at 0.0000 0.1257 0.7474; neighbours 6 O at 2.16–2.32 Å
Y ×2 at 0.5000 0.3735 0.2196; neighbours 6 O at 2.15–2.38 Å
Fe ×2 at 0.5000 0.1380 0.7295; neighbours 5 O at 1.82–1.98 Å
Fe ×2 at 0.0000 0.3411 0.2207; neighbours 4 O at 1.78 Å
O ×2 at 0.0000 0.9803 0.5363; neighbours 2 Y at 2.16 Å, 4 Ba at 2.74–3.20 Å
O ×4 at 0.7273 0.1287 0.7537; neighbours 1 Fe at 1.84 Å, 1 Y at 2.20 Å, 4 Ba at 2.85–3.07 Å
O ×4 at 0.7931 0.3950 0.2359; neighbours 1 Fe at 1.79 Å, 1 Y at 2.38 Å, 4 Ba at 2.88–3.51 Å
O ×2 at 0.0000 0.2526 0.4595; neighbours 1 Fe at 1.79 Å, 1 Y at 2.31 Å, 4 Ba at 2.99–3.09 Å
O ×2 at 0.0000 0.7083 0.4422; neighbours 1 Fe at 1.78 Å, 1 Y at 2.32 Å, 4 Ba at 2.68–3.62 Å
O ×2 at 0.5000 0.2528 0.4937; neighbours 1 Fe at 1.98 Å, 1 Y at 2.20 Å, 4 Ba at 2.74–2.95 Å
O ×2 at 0.5000 0.7640 0.4747; neighbours 1 Fe at 1.89 Å, 1 Y at 2.22 Å, 4 Ba at 2.91–2.94 Å
O ×2 at 0.5000 0.5121 0.4448; neighbours 2 Y at 2.15 Å, 4 Ba at 2.75–3.06 Å
O ×2 at 0.5000 0.0198 0.5425; neighbours 1 Fe at 1.82 Å, 4 Ba at 2.70–2.78 Å
Volume 293.8 Å³ per formula unit, formation energy -2.848 eV/atom


## Crystal structures (±0.7 kcal/mol per atom)

### BaZnFe6O11
Space group R-3m (No. 166), 114 atoms in the conventional cell
Cell: a = 5.851 Å, c = 43.272 Å
Ba ×6; neighbours 12 O at 2.72–3.27 Å
Zn ×6; neighbours 4 O at 1.95–1.97 Å
Fe ×6; neighbours 6 O at 1.91–2.26 Å
Fe ×3; neighbours 6 O at 2.03 Å
Fe ×3; neighbours 6 O at 2.00 Å
Fe ×18; neighbours 6 O at 1.98–2.02 Å
Fe ×6; neighbours 4 O at 1.86–1.87 Å
O ×6; neighbours 1 Zn at 1.97 Å, 3 Fe at 1.98 Å
O ×18; neighbours 1 Zn at 1.95 Å, 3 Fe at 2.00–2.01 Å
O ×18; neighbours 3 Fe at 1.91–1.99 Å, 1 Ba at 2.72 Å
O ×6; neighbours 4 Fe at 1.86–2.02 Å
O ×18; neighbours 3 Fe at 1.87–2.26 Å, 3 Ba at 2.94–3.27 Å
Volume 213.8 Å³ per formula unit, formation energy -839 kcal/mol

---

### BaZnFe4O8
Space group P-31m (No. 162), 14 atoms in the conventional cell
Cell: a = 5.320 Å, c = 7.165 Å
Ba ×1; neighbours 12 O at 2.86–3.07 Å
Zn ×1; neighbours 6 O at 2.12 Å
Fe ×4; neighbours 4 O at 1.85–1.87 Å
O ×6; neighbours 2 Fe at 1.87 Å, 1 Zn at 2.12 Å, 1 Ba at 2.86 Å
O ×2; neighbours 2 Fe at 1.85 Å, 3 Ba at 3.07 Å
Volume 175.6 Å³ per formula unit, formation energy -617 kcal/mol
Same arrangement of atoms: BaZnCu4O8, BaCaV4O8, BaMgMn4O8, BaMgCo4O8

---

### Ba6Fe8S15
Space group I4/m (No. 87), 58 atoms in the conventional cell
Cell: a = 11.356 Å, c = 10.259 Å
Ba ×8; neighbours 9 S at 3.09–3.62 Å
Ba ×4; neighbours 9 S at 3.12–3.29 Å
Fe ×16; neighbours 4 S at 2.27–2.36 Å
S ×2; neighbours 6 Ba at 3.12–3.17 Å
S ×4; neighbours 4 Fe at 2.36 Å, 2 Ba at 3.23 Å
S ×8; neighbours 2 Fe at 2.27 Å, 3 Ba at 3.09–3.23 Å
S ×16; neighbours 2 Fe at 2.28 Å, 4 Ba at 3.29–3.62 Å
Volume 661.5 Å³ per formula unit, formation energy -897 kcal/mol

---

### Ba5Fe9S18
Space group P4/ncc (No. 130), 128 atoms in the conventional cell
Cell: a = 7.739 Å, c = 50.271 Å
Ba ×4; neighbours 8 S at 3.19–3.20 Å
Ba ×4; neighbours 8 S at 3.20–3.32 Å
Ba ×4; neighbours 12 S at 3.25–4.04 Å
Ba ×4; neighbours 8 S at 3.28 Å
Ba ×4; neighbours 8 S at 3.20 Å
Fe ×8; neighbours 4 S at 2.24–2.27 Å
Fe ×8; neighbours 4 S at 2.25 Å
Fe ×8; neighbours 4 S at 2.26 Å
Fe ×8; neighbours 4 S at 2.25 Å
Fe ×4; neighbours 4 S at 2.24 Å
S ×16; neighbours 2 Fe at 2.25–2.27 Å, 3 Ba at 3.29–3.52 Å
S ×8; neighbours 2 Fe at 2.26 Å, 2 Ba at 3.19 Å
S ×16; neighbours 2 Fe at 2.25 Å, 2 Ba at 3.20 Å
S ×16; neighbours 2 Fe at 2.24–2.26 Å, 2 Ba at 3.20–3.22 Å
S ×16; neighbours 2 Fe at 2.24 Å, 3 Ba at 3.25–4.04 Å
Volume 752.7 Å³ per formula unit, formation energy -848 kcal/mol